Relaxed crystal structure (calculated, from a machine-learned potential, ±0.03 eV/atom)

CaZnC2O6
Space group R-3 (No. 148), 30 atoms in the conventional cell
Cell: a = 4.800 Å, c = 15.955 Å
Ca ×3 at 0.0000 0.0000 0.0000; neighbours 6 O at 2.36 Å
Zn ×3 at 0.3333 0.6667 0.1667; neighbours 6 O at 2.10 Å
C ×6 at 0.6667 0.3333 0.0909; neighbours 3 O at 1.28 Å
O ×18 at 0.9467 0.3611 0.0895; neighbours 1 C at 1.28 Å, 1 Zn at 2.10 Å, 1 Ca at 2.36 Å
Volume 106.1 Å³ per formula unit, formation energy -2.123 eV/atom
Same arrangement of atoms: CaCdC2O6, LiVC2O6, TmScB2O6, YScB2O6